Relaxed crystal structure (calculated, ±0.03 eV/atom)

### NaMgFeSe2O8
Space group P1 (No. 1), 13 atoms in the conventional cell
Cell: a = 5.104 Å, b = 5.238 Å, c = 7.626 Å, α = 96.53 °, β = 93.05 °, γ = 114.43 °
Na ×1 at 0.9879 0.8825 0.5398; neighbours 5 O at 2.23–2.66 Å
Mg ×1 at 0.7066 0.2641 0.2673; neighbours 5 O at 1.95–2.03 Å
Fe ×1 at 0.0739 0.0292 0.9607; neighbours 5 O at 1.74–2.28 Å
Se ×1 at 0.6454 0.3433 0.7168; neighbours 3 O at 1.68–1.71 Å
Se ×1 at 0.3518 0.6496 0.2323; neighbours 4 O at 1.63 Å
O ×1 at 0.6508 0.8894 0.3439; neighbours 1 Se at 1.63 Å, 1 Mg at 2.02 Å, 1 Na at 2.23 Å
O ×1 at 0.5720 0.3589 0.5017; neighbours 1 Se at 1.68 Å, 1 Mg at 2.03 Å, 1 Na at 2.66 Å
O ×1 at 0.2967 0.2060 0.7701; neighbours 1 Se at 1.71 Å, 1 Fe at 1.97 Å, 1 Na at 2.29 Å
O ×1 at 0.4354 0.3979 0.1415; neighbours 1 Se at 1.64 Å, 1 Mg at 2.03 Å, 1 Fe at 2.28 Å
O ×1 at 0.2609 0.8155 0.0890; neighbours 1 Se at 1.63 Å, 1 Fe at 2.04 Å
O ×1 at 0.7869 0.6959 0.7952; neighbours 1 Se at 1.70 Å, 1 Fe at 1.99 Å, 1 Na at 2.37 Å
O ×1 at 0.8628 0.1905 0.0493; neighbours 1 Fe at 1.74 Å, 1 Mg at 1.95 Å
O ×1 at 0.1063 0.5522 0.3701; neighbours 1 Se at 1.63 Å, 1 Mg at 2.02 Å, 1 Na at 2.34 Å
Volume 183.3 Å³ per formula unit, formation energy -1.475 eV/atom